Polymorphs of Ba2CuSi2O7 (computed, from a machine-learned potential, ±1.9 kcal/mol)

A) C2/c, 177.5 Å³ per formula unit, energy above the lowest 3.2 kcal/mol
   Ba: 8 O at 2.62–3.00 Å
   Cu: 4 O at 1.93 Å
   Si: 4 O at 1.60–1.67 Å
   O: 1 Si at 1.62 Å, 1 Cu at 1.94 Å, 2 Ba at 2.85 Å
   O: 1 Si at 1.60 Å, 3 Ba at 2.62–2.81 Å
   O: 2 Si at 1.67 Å, 2 Ba at 3.00 Å
   O: 1 Si at 1.62 Å, 1 Cu at 1.93 Å, 2 Ba at 2.77–2.93 Å

B) P-42_1m, 180.5 Å³ per formula unit, energy above the lowest 0.0 kcal/mol
   Ba: 8 O at 2.63–2.96 Å
   Cu: 4 O at 1.95 Å
   Si: 4 O at 1.60–1.67 Å
   O: 1 Si at 1.63 Å, 1 Cu at 1.95 Å, 2 Ba at 2.75–2.96 Å
   O: 1 Si at 1.60 Å, 3 Ba at 2.63–2.75 Å
   O: 2 Si at 1.67 Å, 2 Ba at 2.78 Å